## Lowest-energy products of mixtures of solids, 0 K (computed, from a machine-learned potential)

SrF2 + Pd: no products of lower energy found
7 K2Te + 10 CrTe3 ⟶ 2 Cr5Te8 + 7 K2Te3   -3.91 ± 1.2 eV
PrF3 + Xe: no products of lower energy found
Y2O3 + Sm2O3: no products of lower energy found
PF5 + Re: no products of lower energy found
HfCl4 + HgCl2: no products of lower energy found


## Reaction energies between solids at 0 K

SrF2 + CdBr2 ⟶ SrBr2 + CdF2
Formation energies (kJ/mol): SrF2 -1232; CdBr2 -305; SrBr2 -710; CdF2 -705.
ΔE = 1×(-710) + 1×(-705) − 1×(-1232) − 1×(-305) = 122 ± 4 kJ/mol

Zn3N2 + Lu2S3 ⟶ 3 ZnS + 2 LuN
Formation energies (kJ/mol): Zn3N2 -23.1; Lu2S3 -1127.9; ZnS -201.9; LuN -386.6.
ΔE = 3×(-201.9) + 2×(-386.6) − 1×(-23.1) − 1×(-1127.9) ≈ -228 ± 30 kJ/mol

BeBr2 + SrI2 ⟶ BeI2 + SrBr2
Formation energies (kJ/mol): BeBr2 -354; SrI2 -568; BeI2 -210; SrBr2 -710.
ΔE = 1×(-210) + 1×(-710) − 1×(-354) − 1×(-568) = 2 ± 4 kJ/mol

CaS + BaO ⟶ CaO + BaS
Formation energies (kJ/mol): CaS -475.2; BaO -552.8; CaO -635.3; BaS -473.4.
ΔE = 1×(-635.3) + 1×(-473.4) − 1×(-475.2) − 1×(-552.8) ≈ -81 ± 9 kJ/mol

3 CaTe + Y2S3 ⟶ 3 CaS + Y2Te3
Formation energies (kJ/mol): CaTe -365.5; Y2S3 -1175.5; CaS -475.2; Y2Te3 -811.8.
ΔE = 3×(-475.2) + 1×(-811.8) − 3×(-365.5) − 1×(-1175.5) ≈ 35 ± 30 kJ/mol

6 KF + Al2Se3 ⟶ 3 K2Se + 2 AlF3
Formation energies (kJ/mol): KF -568.1; Al2Se3 -508.5; K2Se -370.7; AlF3 -1515.1.
ΔE = 3×(-370.7) + 2×(-1515.1) − 6×(-568.1) − 1×(-508.5) ≈ -225 ± 50 kJ/mol

2 SrBr2 + ZrSe2 ⟶ 2 SrSe + ZrBr4
Formation energies (kJ/mol): SrBr2 -710; ZrSe2 -440; SrSe -459; ZrBr4 -697.
ΔE = 2×(-459) + 1×(-697) − 2×(-710) − 1×(-440) = 245 ± 30 kJ/mol

2 Na3N + 3 CaSe ⟶ 3 Na2Se + Ca3N2
Formation energies (kJ/mol): Na3N 78.9; CaSe -446.6; Na2Se -367.1; Ca3N2 -406.8.
ΔE = 3×(-367.1) + 1×(-406.8) − 2×(78.9) − 3×(-446.6) ≈ -326 ± 50 kJ/mol

2 KBr + MgTe ⟶ K2Te + MgBr2
Formation energies (kJ/mol): KBr -386.9; MgTe -207.5; K2Te -343.2; MgBr2 -512.0.
ΔE = 1×(-343.2) + 1×(-512.0) − 2×(-386.9) − 1×(-207.5) ≈ 126 ± 17 kJ/mol

3 BaS + 2 GaCl3 ⟶ 3 BaCl2 + Ga2S3
Formation energies (kJ/mol): BaS -473.4; GaCl3 -522.1; BaCl2 -865.1; Ga2S3 -418.4.
ΔE = 3×(-865.1) + 1×(-418.4) − 3×(-473.4) − 2×(-522.1) ≈ -549 ± 30 kJ/mol


## Lowest-energy products of mixtures of solids, 0 K

SrF2 + ThF4: no products of lower energy found

RhF3 + Tb = Rh + TbF3
Formation energies (eV): RhF3 -6.57; Tb 0.00; Rh 0.00; TbF3 -17.60.
ΔE = 1×(0.00) + 1×(-17.60) − 1×(-6.57) − 1×(0.00) = -11.03 ± 0.1 eV

2 ScBr3 + 3 CsBr = Cs3Sc2Br9
Formation energies (eV): ScBr3 -7.370; CsBr -4.146; Cs3Sc2Br9 -29.364.
ΔE = 1×(-29.364) − 2×(-7.370) − 3×(-4.146) ≈ -2.19 ± 0.1 eV

SnSe + RuSe2: no products of lower energy found

Li2O + Cr2O3 = 2 LiCrO2
Formation energies (eV): Li2O -6.23; Cr2O3 -11.75; LiCrO2 -9.65.
ΔE = 2×(-9.65) − 1×(-6.23) − 1×(-11.75) = -1.32 ± 0.13 eV

Y2O3 + Eu: no products of lower energy found

DyI3 + Pb: no products of lower energy found

PuO2 + PdO: no products of lower energy found

8 Ga2Se3 + 4 CuSe = 2 Se + 3 CuGa5Se8 + CuGaSe2
Formation energies (eV): Ga2Se3 -3.712; CuSe -0.433; Se 0.000; CuGa5Se8 -10.042; CuGaSe2 -2.611.
ΔE = 2×(0.000) + 3×(-10.042) + 1×(-2.611) − 8×(-3.712) − 4×(-0.433) ≈ -1.31 ± 1.5 eV

ZrSe2 + Pm2Se3: no products of lower energy found


## Reaction energies between solids at 0 K

3 SrF2 + 2 AlCl3 -> 3 SrCl2 + 2 AlF3
Formation energies (eV): SrF2 -12.767; AlCl3 -7.366; SrCl2 -8.679; AlF3 -15.703.
ΔE = 3×(-8.679) + 2×(-15.703) − 3×(-12.767) − 2×(-7.366) ≈ -4.41 ± 0.12 eV

4 ScF3 + 3 ZrCl4 -> 4 ScCl3 + 3 ZrF4
Formation energies (eV): ScF3 -17.129; ZrCl4 -10.244; ScCl3 -9.856; ZrF4 -19.887.
ΔE = 4×(-9.856) + 3×(-19.887) − 4×(-17.129) − 3×(-10.244) ≈ 0.16 ± 0.2 eV

Ca3N2 + 2 NdF3 -> 3 CaF2 + 2 NdN
Formation energies (eV): Ca3N2 -4.216; NdF3 -17.610; CaF2 -12.776; NdN -3.159.
ΔE = 3×(-12.776) + 2×(-3.159) − 1×(-4.216) − 2×(-17.610) ≈ -5.21 ± 0.4 eV

3 Li2O + 2 NdF3 -> 6 LiF + Nd2O3
Formation energies (eV): Li2O -6.229; NdF3 -17.610; LiF -6.424; Nd2O3 -18.724.
ΔE = 6×(-6.424) + 1×(-18.724) − 3×(-6.229) − 2×(-17.610) ≈ -3.36 ± 0.3 eV

Na3N + AlF3 -> 3 NaF + AlN
Formation energies (eV): Na3N 0.82; AlF3 -15.70; NaF -5.97; AlN -3.26.
ΔE = 3×(-5.97) + 1×(-3.26) − 1×(0.82) − 1×(-15.70) = -6.29 ± 0.3 eV

Li2Te + 2 KI -> 2 LiI + K2Te
Formation energies (eV): Li2Te -3.60; KI -3.41; LiI -2.82; K2Te -3.56.
ΔE = 2×(-2.82) + 1×(-3.56) − 1×(-3.60) − 2×(-3.41) = 1.22 ± 0.2 eV

NdN + LuI3 -> NdI3 + LuN
Formation energies (eV): NdN -3.159; LuI3 -5.780; NdI3 -6.155; LuN -4.007.
ΔE = 1×(-6.155) + 1×(-4.007) − 1×(-3.159) − 1×(-5.780) ≈ -1.22 ± 0.2 eV

AlBr3 + NdI3 -> AlI3 + NdBr3
Formation energies (eV): AlBr3 -5.15; NdI3 -6.16; AlI3 -3.14; NdBr3 -8.72.
ΔE = 1×(-3.14) + 1×(-8.72) − 1×(-5.15) − 1×(-6.16) = -0.55 ± 0.06 eV


2 SrF2 + HfBr4 -> 2 SrBr2 + HfF4   -45 ± 1.8 kcal/mol


3 SrF2 + 2 LuBr3 → 3 SrBr2 + 2 LuF3   -265 ± 12 kJ/mol
3 BeBr2 + Ca3N2 → Be3N2 + 3 CaBr2   -1147 ± 50 kJ/mol
Be3N2 + 3 ZnO → 3 BeO + Zn3N2   -197 ± 40 kJ/mol
3 Ag2O + Gd2Te3 → 3 Ag2Te + Gd2O3   -1043 ± 40 kJ/mol


## Polymorphs of SrF2 (±1.9 kJ/mol)

1) Fm-3m, 47.9 Å³ per formula unit, relative energy 0.0 kJ/mol; a = 5.764 Å
   Sr (0.500, 0.000, 0.000): 8 F at 2.50 Å
   F (0.750, 0.750, 0.750): 4 Sr at 2.50 Å
2) P6_3/mmc, 41.3 Å³ per formula unit, relative energy 43.6 kJ/mol; a = 4.103 Å, c = 5.663 Å
   Sr (0.667, 0.333, 0.750): 11 F at 2.37–2.83 Å
   F (0.000, 0.000, 0.000): 6 Sr at 2.76 Å
   F (0.667, 0.333, 0.250): 5 Sr at 2.37–2.83 Å
3) Pnma, 43.4 Å³ per formula unit, relative energy 9.7 kJ/mol; a = 6.254 Å, b = 3.762 Å, c = 7.385 Å
   Sr (0.252, 0.250, 0.386): 9 F at 2.42–2.84 Å
   F (0.143, 0.250, 0.072): 4 Sr at 2.42–2.47 Å
   F (0.525, 0.250, 0.832): 5 Sr at 2.52–2.84 Å


## Reaction energies between solids at 0 K

SrF2 + BaO → SrO + BaF2   -5 ± 1.9 kcal/mol
Li2Se + ZnO → Li2O + ZnSe   -1 ± 3 kcal/mol
3 Li2Te + 2 GdBr3 → 6 LiBr + Gd2Te3   -46 ± 12 kcal/mol